Crystal structures (calculated, ±0.05 eV per atom)

Li2WO4
Space group C2/c (No. 15), 28 atoms in the conventional cell
Cell: a = 9.710 Å, b = 5.898 Å, c = 4.962 Å, β = 91.09 °
Li ×8 at 0.1987 0.6492 0.7548
W ×4 at 0.0000 0.1730 0.7500
O ×8 at 0.8730 0.6411 0.3803
O ×8 at 0.3917 0.3999 0.9384
Volume 71.0 Å³ per formula unit, formation energy -16.75 eV per formula unit

CsMg6CrO8
Space group Pm (No. 6), 16 atoms in the conventional cell
Cell: a = 4.087 Å, b = 4.087 Å, c = 11.950 Å, β = 90.12 °
Cs ×1 at 0.9974 0.0000 0.9577
Mg ×1 at 0.4983 0.5000 0.1109
Mg ×1 at 0.5006 0.5000 0.4639
Mg ×1 at 0.4993 0.0000 0.2691
Mg ×1 at 0.5018 0.0000 0.6592
Mg ×1 at 0.9993 0.5000 0.2691
Mg ×1 at 0.0018 0.5000 0.6592
Cr ×1 at 0.0006 0.0000 0.4778
O ×1 at 0.9997 0.0000 0.3209
O ×1 at 0.0018 0.0000 0.6530
O ×1 at 0.4995 0.5000 0.2969
O ×1 at 0.5019 0.5000 0.6726
O ×1 at 0.4983 0.0000 0.1083
O ×1 at 0.5007 0.0000 0.4866
O ×1 at 0.9983 0.5000 0.1083
O ×1 at 0.0007 0.5000 0.4866
Volume 199.6 Å³ per formula unit, formation energy -41.80 eV per formula unit

LiH5N2SO4
Space group Pna2_1 (No. 33), 52 atoms in the conventional cell
Cell: a = 9.897 Å, b = 8.883 Å, c = 5.092 Å
Li ×4 at 0.1714 0.0658 0.7461
H ×4 at 0.3787 0.1171 0.2458
H ×4 at 0.4881 0.0361 0.4438
H ×4 at 0.1565 0.3097 0.2926
H ×4 at 0.0476 0.2321 0.0783
H ×4 at 0.0288 0.2071 0.4040
S ×4 at 0.3420 0.3710 0.7452
N ×4 at 0.4767 0.0840 0.2618
N ×4 at 0.0572 0.2815 0.2602
O ×4 at 0.3090 0.3897 0.4634
O ×4 at 0.4902 0.3479 0.7669
O ×4 at 0.2723 0.2394 0.8524
O ×4 at 0.1964 0.0076 0.3894
Volume 111.9 Å³ per formula unit, formation energy -13.48 eV per formula unit

Na7Ca2Ta2Si3P3O24
Space group P1 (No. 1), 123 atoms in the conventional cell
Cell: a = 9.001 Å, b = 9.049 Å, c = 22.174 Å, α = 89.81 °, β = 89.15 °, γ = 60.18 °
Na: neighbours 6 to 8 O at 2.18–3.05 Å
Ca: neighbours 6 to 7 O at 2.14–2.68 Å
Ta: neighbours 6 O at 1.87–2.11 Å
Si: neighbours 4 O at 1.56–1.71 Å
P: neighbours 4 O at 1.48–1.59 Å
O: neighbours 0 to 1 Si at 1.56–1.71 Å, 0 to 1 Ta at 1.87–2.11 Å, 0 to 3 Na at 2.18–3.05 Å, 0 to 1 P at 1.48–1.59 Å, 0 to 2 Ca at 2.14–2.68 Å
Volume 522.2 Å³ per formula unit, formation energy -116.03 eV per formula unit

YCrO3
Space group Pm-3m (No. 221), 5 atoms in the conventional cell
Cell: a = 3.778 Å
Y ×1 at 0.5000 0.5000 0.5000
Cr ×1 at 0.0000 0.0000 0.0000
O ×3 at 0.0000 0.0000 0.5000
Volume 53.9 Å³ per formula unit, formation energy -14.78 eV per formula unit

Ca5AlTi3TaSi5O25
Space group P1 (No. 1), 80 atoms in the conventional cell
Cell: a = 5.407 Å, b = 7.026 Å, c = 24.777 Å, α = 84.76 °, β = 86.17 °, γ = 76.32 °
Ca: neighbours 7 to 8 O at 2.26–3.13 Å
Ta: neighbours 6 O at 1.89–2.04 Å
Ti: neighbours 6 O at 1.75–2.03 Å
Al: neighbours 6 O at 1.82–1.98 Å
Si: neighbours 4 O at 1.61–1.65 Å
O: neighbours 0 to 1 Si at 1.61–1.65 Å, 0 to 1 Al at 1.82–1.98 Å, 1 to 2 Ca at 2.26–3.13 Å, 0 to 1 Ta at 1.89–2.04 Å, 0 to 2 Ti at 1.75–2.03 Å
Volume 454.9 Å³ per formula unit, formation energy -135.40 eV per formula unit

Ag2NiFeF7
Space group Imma (No. 74), 44 atoms in the conventional cell
Cell: a = 7.396 Å, b = 10.296 Å, c = 7.529 Å
Fe ×4 at 0.2500 0.2500 0.2500
Ni ×4 at 0.5000 0.0000 0.5000
Ag ×4 at 0.5000 0.0000 0.0000
Ag ×4 at 0.7500 0.7500 0.2500
F ×8 at 0.0000 0.5960 0.2272
F ×16 at 0.1978 0.6200 0.9227
F ×4 at 0.0000 0.2500 0.3339
Volume 143.3 Å³ per formula unit, formation energy -21.87 eV per formula unit

SrCoTbEuO6
Space group F-43m (No. 216), 40 atoms in the conventional cell
Cell: a = 7.889 Å
Sr ×4 at 0.2500 0.2500 0.7500
Tb ×4 at 0.5000 0.5000 0.5000
Eu ×4 at 0.2500 0.2500 0.2500
Co ×4 at 0.0000 0.5000 0.5000
O ×24 at 0.2366 0.5000 0.5000
Volume 122.7 Å³ per formula unit, formation energy -26.80 eV per formula unit